# Relaxed crystal structures (calculated, ±0.05 eV/atom)

### MnMo6Se8
Space group R-3 (No. 148), 45 atoms in the conventional cell
Cell: a = 9.523 Å, c = 11.290 Å
Mn ×3 at 0.0000 0.0000 0.0000
Mo ×18 at 0.8385 0.4849 0.9329
Se ×18 at 0.9553 0.2865 0.9186
Se ×6 at 0.6667 0.3333 0.1089
Volume 295.6 Å³ per formula unit, formation energy -0.603 eV/atom
Same arrangement of atoms: TmMo6S8, FeMo6Se8, SmMo6S8, YMo6S8

### Mo5Mn6Si8
Space group Pnma (No. 62), 76 atoms in the conventional cell
Cell: a = 12.903 Å, b = 4.863 Å, c = 15.439 Å
Mn ×8 at 0.8634 0.0076 0.6776
Mn ×4 at 0.8670 0.2500 0.8443
Mn ×4 at 0.6895 0.2500 0.7490
Mn ×8 at 0.5603 0.5017 0.6206
Si ×4 at 0.5859 0.2500 0.3031
Si ×4 at 0.5053 0.2500 0.7503
Si ×4 at 0.7925 0.2500 0.1925
Si ×4 at 0.5541 0.2500 0.0661
Si ×8 at 0.7197 0.9963 0.8775
Si ×4 at 0.7245 0.2500 0.6015
Si ×4 at 0.9466 0.2500 0.9826
Mo ×4 at 0.8761 0.2500 0.5024
Mo ×4 at 0.1320 0.2500 0.0424
Mo ×4 at 0.7528 0.2500 0.0261
Mo ×4 at 0.5475 0.2500 0.9059
Mo ×4 at 0.9315 0.2500 0.3023
Volume 242.2 Å³ per formula unit, formation energy -0.384 eV/atom

### Mo3Mn8Si8
Space group Pnma (No. 62), 76 atoms in the conventional cell
Cell: a = 12.819 Å, b = 4.852 Å, c = 15.287 Å
Mn ×8 at 0.3643 0.0076 0.3249
Mn ×8 at 0.0600 0.9981 0.3782
Mn ×4 at 0.1340 0.7500 0.6562
Mn ×4 at 0.4486 0.7500 0.5939
Mn ×4 at 0.1231 0.7500 0.9973
Mn ×4 at 0.3113 0.7500 0.7506
Si ×8 at 0.2166 0.9967 0.1204
Si ×4 at 0.2082 0.7500 0.3062
Si ×4 at 0.4116 0.7500 0.1979
Si ×4 at 0.0533 0.7500 0.5174
Si ×4 at 0.4474 0.7500 0.4381
Si ×4 at 0.2736 0.7500 0.8992
Si ×4 at 0.4949 0.7500 0.7460
Mo ×4 at 0.0669 0.7500 0.1961
Mo ×4 at 0.3665 0.7500 0.0420
Mo ×4 at 0.2481 0.7500 0.4739
Volume 237.7 Å³ per formula unit, formation energy -0.369 eV/atom

### MoMn2Si
Space group Cm (No. 8), 24 atoms in the conventional cell
Cell: a = 8.048 Å, b = 4.776 Å, c = 7.764 Å, β = 92.49 °
Mn ×2 at 0.0063 0.0000 0.4970
Mn ×2 at 0.9904 0.0000 0.0075
Mn ×2 at 0.1837 0.0000 0.2470
Mn ×4 at 0.4289 0.2382 0.2561
Mn ×2 at 0.8183 0.0000 0.7308
Si ×4 at 0.5743 0.7531 0.7653
Si ×2 at 0.6868 0.0000 0.4101
Mo ×2 at 0.3080 0.0000 0.5655
Mo ×2 at 0.3281 0.0000 0.9349
Mo ×2 at 0.6720 0.0000 0.0647
Volume 49.7 Å³ per formula unit, formation energy -0.125 eV/atom